Relaxed crystal structure (calculated, ±0.03 eV per atom)

AlIrO3
Space group Amm2 (No. 38), 10 atoms in the conventional cell
Cell: a = 3.197 Å, b = 3.961 Å, c = 9.044 Å
Al ×2 at 0.0000 0.0000 0.9772; neighbours 5 O at 1.72–1.99 Å
Ir ×2 at 0.5000 0.0000 0.6463; neighbours 6 O at 2.04 Å
O ×2 at 0.0000 0.0000 0.5037; neighbours 2 Al at 1.99 Å, 2 Ir at 2.05 Å
O ×2 at 0.0000 0.0000 0.7871; neighbours 1 Al at 1.72 Å, 2 Ir at 2.04 Å
O ×2 at 0.5000 0.5000 0.5856; neighbours 2 Al at 1.87 Å, 2 Ir at 2.06 Å
Volume 57.3 Å³ per formula unit, formation energy -8.91 eV per formula unit


Relaxed crystal structures (±0.05 eV/atom)

MgNd2Se4
Space group P-1 (No. 2), 28 atoms in the conventional cell
Cell: a = 7.393 Å, b = 10.466 Å, c = 10.991 Å, α = 63.61 °, β = 82.94 °, γ = 76.04 °
Nd ×2 at 0.1833 0.3429 0.2771; neighbours 7 Se at 2.84–3.89 Å
Nd ×2 at 0.7695 0.9240 0.9424; neighbours 7 Se at 2.86–3.68 Å
Nd ×2 at 0.2604 0.9146 0.6495; neighbours 7 Se at 2.89–3.11 Å
Nd ×2 at 0.1828 0.3425 0.6689; neighbours 7 Se at 2.89–3.26 Å
Mg ×2 at 0.3083 0.7664 0.3910; neighbours 5 Se at 2.61–2.73 Å
Mg ×2 at 0.7196 0.4844 0.0792; neighbours 5 Se at 2.64–2.78 Å
Se ×2 at 0.9924 0.6318 0.0542; neighbours 2 Mg at 2.74–2.78 Å, 4 Nd at 2.88–3.89 Å
Se ×2 at 0.9027 0.9462 0.1706; neighbours 4 Nd at 2.92 Å
Se ×2 at 0.4065 0.1773 0.5177; neighbours 1 Mg at 2.73 Å, 4 Nd at 2.89–3.11 Å
Se ×2 at 0.2146 0.6327 0.6588; neighbours 2 Mg at 2.64–2.72 Å, 3 Nd at 2.92–3.05 Å
Se ×2 at 0.2114 0.5466 0.3818; neighbours 1 Mg at 2.61 Å, 3 Nd at 2.89–2.94 Å
Se ×2 at 0.1519 0.0406 0.3486; neighbours 1 Mg at 2.67 Å, 4 Nd at 2.96–3.10 Å
Se ×2 at 0.5091 0.1976 0.8406; neighbours 1 Mg at 2.64 Å, 3 Nd at 2.86–2.98 Å
Se ×2 at 0.5018 0.7013 0.8865; neighbours 2 Mg at 2.65–2.71 Å, 3 Nd at 2.84–3.68 Å
Volume 184.8 Å³ per formula unit, formation energy -1.881 eV/atom

GdPtIn
Space group P-62m (No. 189), 9 atoms in the conventional cell
Cell: a = 7.570 Å, c = 3.883 Å
Gd ×3 at 0.5923 0.5923 0.0000; neighbours 5 Pt at 3.01–3.09 Å, 6 In at 3.19–3.33 Å, 6 Gd at 3.88–3.97 Å
In ×3 at 0.2571 0.2571 0.5000; neighbours 4 Pt at 2.75–2.86 Å, 6 Gd at 3.19–3.33 Å, 2 In at 3.37 Å
Pt ×1 at 0.0000 0.0000 0.0000; neighbours 6 In at 2.75 Å, 3 Gd at 3.09 Å
Pt ×2 at 0.3333 0.6667 0.5000; neighbours 3 In at 2.86 Å, 6 Gd at 3.01 Å
Volume 64.2 Å³ per formula unit, formation energy -1.068 eV/atom
Same arrangement of atoms: HoRhIn, NpIrSn, YbIrSn, DyPdTl